# Relaxed crystal structure (calculated, ±3 kJ/mol per atom)

### Ba5Ir4NbO15
Space group P-1 (No. 2), 100 atoms in the conventional cell
Cell: a = 9.956 Å, b = 11.553 Å, c = 12.969 Å, α = 103.58 °, β = 97.07 °, γ = 106.88 °
Ba ×2; neighbours 12 O at 2.71–3.06 Å
Ba ×2; neighbours 12 O at 2.70–3.09 Å
Ba ×2; neighbours 12 O at 2.73–3.05 Å
Ba ×2; neighbours 12 O at 2.69–3.09 Å
Ba ×2; neighbours 12 O at 2.72–3.38 Å
Ba ×2; neighbours 12 O at 2.85–3.08 Å
Ba ×2; neighbours 12 O at 2.85–3.08 Å
Ba ×2; neighbours 12 O at 2.66–3.31 Å
Ba ×2; neighbours 12 O at 2.84–3.09 Å
Ba ×2; neighbours 12 O at 2.85–3.08 Å
Nb ×2; neighbours 6 O at 1.97–1.98 Å
Nb ×2; neighbours 6 O at 1.97 Å
Ir ×2; neighbours 6 O at 2.03 Å, 1 Ir at 2.49 Å
Ir ×2; neighbours 6 O at 2.02 Å, 1 Ir at 2.51 Å
Ir ×2; neighbours 6 O at 2.03–2.06 Å, 1 Ir at 2.51 Å
Ir ×2; neighbours 6 O at 2.03 Å, 1 Ir at 2.50 Å
Ir ×2; neighbours 6 O at 2.03 Å, 1 Ir at 2.51 Å
Ir ×2; neighbours 6 O at 2.02 Å, 2 Ir at 2.49–2.51 Å
Ir ×1; neighbours 6 O at 2.02 Å, 2 Ir at 2.51 Å
Ir ×2; neighbours 6 O at 2.02 Å, 2 Ir at 2.50 Å
Ir ×1; neighbours 6 O at 1.99 Å
O ×2; neighbours 2 Ir at 2.03 Å, 4 Ba at 2.76–2.88 Å
O ×2; neighbours 2 Ir at 2.03 Å, 4 Ba at 2.78–2.88 Å
O ×2; neighbours 2 Ir at 2.02–2.03 Å, 4 Ba at 2.78–2.92 Å
O ×2; neighbours 2 Ir at 2.03 Å, 4 Ba at 2.77–2.89 Å
O ×2; neighbours 2 Ir at 2.02 Å, 4 Ba at 2.80–2.89 Å
O ×2; neighbours 2 Ir at 2.03 Å, 4 Ba at 2.73–2.92 Å
O ×2; neighbours 2 Ir at 2.03 Å, 4 Ba at 2.70–2.94 Å
O ×2; neighbours 2 Ir at 2.03 Å, 4 Ba at 2.71–2.96 Å
O ×2; neighbours 2 Ir at 2.02 Å, 4 Ba at 2.73–2.92 Å
O ×2; neighbours 2 Ir at 2.03 Å, 4 Ba at 2.69–2.94 Å
O ×2; neighbours 2 Ir at 2.03 Å, 4 Ba at 2.79–2.88 Å
O ×2; neighbours 2 Ir at 2.02 Å, 4 Ba at 2.77–2.91 Å
O ×2; neighbours 2 Ir at 2.02 Å, 4 Ba at 2.77–2.92 Å
O ×2; neighbours 2 Ir at 2.03 Å, 4 Ba at 2.78–2.89 Å
O ×2; neighbours 2 Ir at 2.03 Å, 4 Ba at 2.76–2.88 Å
O ×2; neighbours 1 Nb at 1.98 Å, 1 Ir at 2.04 Å, 4 Ba at 2.84–3.08 Å
O ×2; neighbours 1 Nb at 1.98 Å, 1 Ir at 2.03 Å, 4 Ba at 2.86–3.08 Å
O ×2; neighbours 1 Nb at 1.98 Å, 1 Ir at 2.03 Å, 4 Ba at 2.89–3.06 Å
O ×2; neighbours 2 Ir at 2.00–2.04 Å, 4 Ba at 2.73–3.31 Å
O ×2; neighbours 1 Nb at 1.98 Å, 1 Ir at 2.03 Å, 4 Ba at 2.86–3.06 Å
O ×2; neighbours 2 Ir at 2.00–2.06 Å, 4 Ba at 2.66–3.38 Å
O ×2; neighbours 1 Nb at 1.97 Å, 1 Ir at 2.03 Å, 4 Ba at 2.86–3.09 Å
O ×2; neighbours 1 Nb at 1.98 Å, 1 Ir at 2.03 Å, 4 Ba at 2.87–3.05 Å
O ×2; neighbours 1 Nb at 1.97 Å, 1 Ir at 2.03 Å, 4 Ba at 2.88–3.09 Å
O ×2; neighbours 1 Nb at 1.98 Å, 1 Ir at 2.03 Å, 4 Ba at 2.88–3.06 Å
O ×2; neighbours 1 Nb at 1.98 Å, 1 Ir at 2.04 Å, 4 Ba at 2.85–3.09 Å
O ×2; neighbours 2 Ir at 1.99–2.04 Å, 4 Ba at 2.72–3.28 Å
O ×2; neighbours 1 Nb at 1.98 Å, 1 Ir at 2.03 Å, 4 Ba at 2.87–3.08 Å
O ×2; neighbours 1 Nb at 1.97 Å, 1 Ir at 2.03 Å, 4 Ba at 2.89–3.04 Å
O ×2; neighbours 1 Nb at 1.98 Å, 1 Ir at 2.03 Å, 4 Ba at 2.85–3.06 Å
Volume 339.5 Å³ per formula unit, formation energy -5233 kJ/mol